# Crystal structures (computed, ±1.2 kcal/mol per atom)

### SiO2
Space group Aea2 (No. 41), 48 atoms in the conventional cell
Cell: a = 10.245 Å, b = 7.422 Å, c = 7.900 Å
Si ×8 at 0.4115 0.2644 0.0658
Si ×8 at 0.3459 0.8746 0.9377
O ×8 at 0.5656 0.2841 0.0238
O ×8 at 0.3891 0.3680 0.2420
O ×8 at 0.3752 0.0525 0.0495
O ×8 at 0.8102 0.1488 0.9327
Volume 37.5 Å³ per formula unit, formation energy -212 kcal/mol

---

### LiPb2Al2H4O4F6
Space group P1 (No. 1), 19 atoms in the conventional cell
Cell: a = 5.645 Å, b = 5.820 Å, c = 7.307 Å, α = 66.96 °, β = 85.34 °, γ = 77.45 °
Li ×1 at 0.3869 0.1321 0.3570
Al ×1 at 0.8653 0.2015 0.3344
Al ×1 at 0.1619 0.7878 0.6628
H ×1 at 0.1082 0.2721 0.5892
H ×1 at 0.7995 0.7581 0.4966
H ×1 at 0.1122 0.2944 0.0239
H ×1 at 0.9049 0.7000 0.9737
Pb ×1 at 0.3071 0.7736 0.1381
Pb ×1 at 0.6309 0.1824 0.8381
O ×1 at 0.1028 0.1567 0.5250
O ×1 at 0.9312 0.8466 0.4714
O ×1 at 0.1215 0.1670 0.1581
O ×1 at 0.9666 0.8410 0.8735
F ×1 at 0.6428 0.1876 0.1757
F ×1 at 0.4194 0.7433 0.8092
F ×1 at 0.6025 0.2273 0.4945
F ×1 at 0.3945 0.7800 0.4699
F ×1 at 0.8144 0.5378 0.2214
F ×1 at 0.1649 0.4520 0.7577
Volume 215.6 Å³ per formula unit, formation energy -1019 kcal/mol